Sb2Te3 polymorphs (computed, from a machine-learned potential, ±7 meV/atom)

a) R-3m, 157.6 Å³ per formula unit, relative energy 0 meV/atom
   Sb: 6 Te at 2.98–3.15 Å
   Te: 3 Sb at 2.98 Å
   Te: 6 Sb at 3.15 Å
b) P-1, 153.1 Å³ per formula unit, relative energy 143 meV/atom
   Sb: 2 Te at 2.95–3.16 Å, 4 Sb at 3.12 Å
   Te: 4 Te at 3.12 Å, 2 Sb at 3.16 Å
   Te: 1 Sb at 2.95 Å, 4 Te at 3.12 Å
c) P-1, 154.9 Å³ per formula unit, relative energy 71 meV/atom
   Sb: 6 Te at 2.95–3.26 Å
   Sb: 4 Te at 2.87–3.20 Å
   Te: 2 Sb at 2.88–3.11 Å, 2 Te at 3.16–3.18 Å
   Te: 4 Sb at 2.95–3.20 Å
   Te: 4 Sb at 2.87–3.26 Å

* * *

Crystal structure (±0.03 eV per atom)

LiSbTe3O12
Space group P2 (No. 3), 17 atoms in the conventional cell
Cell: a = 4.751 Å, b = 8.362 Å, c = 5.132 Å, β = 90.32 °
Li ×1; neighbours 6 O at 1.94–2.30 Å
Sb ×1; neighbours 6 O at 1.97–2.00 Å
Te ×1; neighbours 6 O at 1.90–1.95 Å
Te ×1; neighbours 6 O at 1.88–1.98 Å
Te ×1; neighbours 6 O at 1.88–1.95 Å
O ×2; neighbours 2 Te at 1.92–1.95 Å
O ×2; neighbours 1 Te at 1.90 Å, 1 Sb at 1.97 Å, 1 Li at 2.19 Å
O ×2; neighbours 1 Te at 1.88 Å, 1 Sb at 2.00 Å
O ×2; neighbours 2 Te at 1.88–1.92 Å
O ×2; neighbours 1 Li at 1.94 Å, 1 Te at 1.95 Å, 1 Sb at 1.97 Å
O ×2; neighbours 2 Te at 1.93–1.98 Å, 1 Li at 2.30 Å
Volume 203.9 Å³ per formula unit, formation energy -21.44 eV per formula unit

* * *

Crystal structures (±0.05 eV per atom)

### K8Sb2Te
Space group I-4m2 (No. 119), 22 atoms in the conventional cell
Cell: a = 8.323 Å, c = 16.750 Å
K ×16; neighbours 2 Sb at 3.51 Å, 1 Te at 3.54 Å, 6 K at 3.78–4.55 Å
Sb ×2; neighbours 8 K at 3.52 Å
Sb ×2; neighbours 8 K at 3.51 Å
Te ×2; neighbours 8 K at 3.54 Å
Volume 580.2 Å³ per formula unit, formation energy -6.42 eV per formula unit

### K3ScI6
Space group Fm-3m (No. 225), 40 atoms in the conventional cell
Cell: a = 12.163 Å
K ×8; neighbours 12 I at 4.30 Å
K ×4; neighbours 6 I at 3.24 Å
Sc ×4; neighbours 6 I at 2.85 Å
I ×24; neighbours 1 Sc at 2.85 Å, 5 K at 3.24–4.30 Å
Volume 449.8 Å³ per formula unit, formation energy -14.90 eV per formula unit
Same arrangement of atoms: Cs3ErCl6, K3GdCl6, K3BiI6, Rb3TlI6

### PmS2
Space group P2_1/c (No. 14), 12 atoms in the conventional cell
Cell: a = 7.951 Å, b = 3.978 Å, c = 7.925 Å, β = 90.00 °
Pm ×4; neighbours 9 S at 2.80–3.10 Å
S ×4; neighbours 1 S at 2.13 Å, 4 Pm at 2.81–3.10 Å
S ×4; neighbours 5 Pm at 2.80–3.06 Å
Volume 62.7 Å³ per formula unit, formation energy -6.27 eV per formula unit

### CoH14C3NCl3O2
Space group Pnma (No. 62), 96 atoms in the conventional cell
Cell: a = 16.415 Å, b = 7.212 Å, c = 7.940 Å
Co ×4; neighbours 2 O at 2.08 Å, 4 Cl at 2.44–2.48 Å
H ×8; neighbours 1 O at 0.98 Å
H ×8; neighbours 1 C at 1.09 Å
H ×8; neighbours 1 C at 1.09 Å
H ×4; neighbours 1 N at 1.03 Å
H ×8; neighbours 1 C at 1.09 Å
H ×4; neighbours 1 C at 1.09 Å
H ×8; neighbours 1 C at 1.09 Å
H ×8; neighbours 1 O at 0.98 Å
C ×8; neighbours 3 H at 1.09 Å, 1 N at 1.48 Å
C ×4; neighbours 3 H at 1.09 Å, 1 N at 1.48 Å
N ×4; neighbours 1 H at 1.03 Å, 3 C at 1.48 Å
Cl ×4
Cl ×4; neighbours 2 Co at 2.48 Å
Cl ×4; neighbours 2 Co at 2.44 Å
O ×8; neighbours 2 H at 0.98 Å, 1 Co at 2.08 Å
Volume 235.0 Å³ per formula unit, formation energy -14.92 eV per formula unit

### CaSnO6
Space group Pn-3 (No. 201), 32 atoms in the conventional cell
Cell: a = 7.260 Å
Ca ×4; neighbours 12 O at 2.26–3.12 Å
Sn ×4; neighbours 6 O at 2.11 Å
O ×24; neighbours 1 O at 1.47 Å, 1 Sn at 2.11 Å, 2 Ca at 2.26–3.12 Å
Volume 95.7 Å³ per formula unit, formation energy -8.19 eV per formula unit

### NaAlS2O8
Space group Pnma (No. 62), 48 atoms in the conventional cell
Cell: a = 13.636 Å, b = 4.975 Å, c = 8.075 Å
Na ×4; neighbours 6 O at 2.30–2.61 Å
Al ×4; neighbours 6 O at 1.85–1.89 Å
S ×4; neighbours 4 O at 1.43–1.48 Å
S ×4; neighbours 4 O at 1.45–1.47 Å
O ×4; neighbours 1 S at 1.43 Å, 1 Na at 2.34 Å
O ×4; neighbours 1 S at 1.45 Å, 3 Na at 2.30–2.61 Å
O ×4; neighbours 1 S at 1.46 Å, 1 Al at 1.85 Å
O ×8; neighbours 1 S at 1.47 Å, 1 Al at 1.89 Å, 1 Na at 2.50 Å
O ×4; neighbours 1 S at 1.48 Å, 1 Al at 1.88 Å
O ×8; neighbours 1 S at 1.48 Å, 1 Al at 1.87 Å
Volume 136.9 Å³ per formula unit, formation energy -25.41 eV per formula unit

* * *

Lowest-energy products of mixtures of solids, 0 K

Sb2Te3 + 2 Cr -> 2 Sb + Cr2Te3   −1.19 ± 0.3 eV
ZnF2 + Ag: no products of lower energy found